# Relaxed crystal structures (computed, from a machine-learned potential, ±0.05 eV per atom)

Ti2N
Space group P4_2/mnm (No. 136), 6 atoms in the conventional cell
Cell: a = 4.930 Å, c = 3.022 Å
Ti ×4 at 0.7966 0.2034 0.5000; neighbours 3 N at 2.07 Å, 1 Ti at 2.84 Å
N ×2 at 0.5000 0.5000 0.5000; neighbours 6 Ti at 2.07 Å
Volume 36.7 Å³ per formula unit, formation energy -4.02 eV per formula unit

TiN
Space group Pm-3m (No. 221), 2 atoms in the conventional cell
Cell: a = 2.620 Å
Ti ×1 at 0.0000 0.0000 0.0000; neighbours 8 N at 2.27 Å, 6 Ti at 2.62 Å
N ×1 at 0.5000 0.5000 0.5000; neighbours 8 Ti at 2.27 Å
Volume 18.0 Å³ per formula unit, formation energy -1.72 eV per formula unit
Same arrangement of atoms: GdAg, TbZn, LuAu, CeTl

TiN2
Space group I4/mcm (No. 140), 12 atoms in the conventional cell
Cell: a = 4.308 Å, c = 5.287 Å
Ti ×4 at 0.5000 0.5000 0.2500; neighbours 8 N at 2.18 Å, 2 Ti at 2.64 Å
N ×8 at 0.3852 0.1148 0.5000; neighbours 1 N at 1.40 Å, 4 Ti at 2.18 Å
Volume 24.5 Å³ per formula unit, formation energy -2.18 eV per formula unit

TiVN2
Space group R-3m (No. 166), 12 atoms in the conventional cell
Cell: a = 2.957 Å, c = 14.372 Å
Ti ×3 at 0.0000 0.0000 0.0000; neighbours 6 N at 2.08 Å
V ×3 at 0.3333 0.6667 0.1667; neighbours 6 N at 2.09 Å
N ×6 at 0.6667 0.3333 0.0832; neighbours 3 Ti at 2.08 Å, 3 V at 2.09 Å
Volume 36.3 Å³ per formula unit, formation energy -5.74 eV per formula unit
Same arrangement of atoms: RbKCl2, LiYSe2, LiScS2, AgSnSe2

TiWN3
Space group P-1 (No. 2), 20 atoms in the conventional cell
Cell: a = 5.269 Å, b = 7.899 Å, c = 7.946 Å, α = 87.74 °, β = 89.33 °, γ = 70.98 °
Ti ×2 at 0.0550 0.2527 0.7189; neighbours 5 N at 1.87–2.40 Å, 1 W at 2.85 Å
Ti ×2 at 0.3216 0.9005 0.5167; neighbours 6 N at 1.86–2.33 Å, 1 Ti at 2.82 Å
W ×2 at 0.1074 0.9062 0.8602; neighbours 4 N at 1.79–1.99 Å, 1 W at 2.74 Å, 1 Ti at 2.85 Å
W ×2 at 0.3941 0.5415 0.6607; neighbours 4 N at 1.77–2.04 Å, 1 W at 2.79 Å
N ×2 at 0.9248 0.9951 0.6703; neighbours 1 W at 1.79 Å, 3 Ti at 1.96–2.40 Å
N ×2 at 0.8963 0.8614 0.0501; neighbours 2 W at 1.95–1.99 Å, 1 Ti at 1.99 Å
N ×2 at 0.4276 0.7485 0.7610; neighbours 2 W at 1.91–1.92 Å, 1 Ti at 2.22 Å
N ×2 at 0.2741 0.6459 0.4322; neighbours 2 W at 1.99–2.04 Å, 2 Ti at 2.04–2.24 Å
N ×2 at 0.1440 0.4666 0.7594; neighbours 1 W at 1.77 Å, 1 Ti at 1.93 Å
N ×2 at 0.6542 0.8686 0.4159; neighbours 3 Ti at 1.86–1.96 Å
Volume 78.1 Å³ per formula unit, formation energy -2.04 eV per formula unit

Zn4TiN4
Space group P-1 (No. 2), 18 atoms in the conventional cell
Cell: a = 5.426 Å, b = 5.452 Å, c = 8.044 Å, α = 71.68 °, β = 80.03 °, γ = 68.09 °
Ti ×2 at 0.2815 0.3849 0.7777; neighbours 4 N at 1.89–2.00 Å
Zn ×2 at 0.2857 0.1801 0.1996; neighbours 4 N at 1.95–2.17 Å
Zn ×2 at 0.2365 0.7718 0.0036; neighbours 4 N at 2.03–2.34 Å
Zn ×2 at 0.2462 0.9515 0.5650; neighbours 4 N at 2.07–2.20 Å
Zn ×2 at 0.7464 0.5098 0.5780; neighbours 4 N at 2.04–2.20 Å
N ×2 at 0.0316 0.6911 0.6088; neighbours 1 Ti at 2.00 Å, 5 Zn at 2.07–2.20 Å
N ×2 at 0.1546 0.1763 0.9894; neighbours 1 Ti at 1.90 Å, 3 Zn at 1.95–2.05 Å
N ×2 at 0.5313 0.5377 0.8094; neighbours 1 Ti at 1.92 Å, 4 Zn at 2.04–2.34 Å
N ×2 at 0.5433 0.8487 0.3698; neighbours 1 Ti at 1.89 Å, 4 Zn at 2.07–2.15 Å
Volume 104.6 Å³ per formula unit, formation energy -3.20 eV per formula unit